# Crystal structure (calculated, machine-learned potential, ±0.03 eV/atom)

### Ba5Gd2Al2ZrO13
Space group P6_3/mmc (No. 194), 46 atoms in the conventional cell
Cell: a = 5.979 Å, c = 25.167 Å
Ba ×4 at 0.6667 0.3333 0.0405; neighbours 12 O at 2.88–3.42 Å
Ba ×4 at 0.0000 0.0000 0.6365; neighbours 9 O at 2.76–3.04 Å
Ba ×2 at 0.6667 0.3333 0.7500; neighbours 9 O at 2.90–3.45 Å
Gd ×4 at 0.6667 0.3333 0.6042; neighbours 6 O at 2.25 Å
Zr ×2 at 0.0000 0.0000 0.5000; neighbours 6 O at 2.08 Å
Al ×4 at 0.6667 0.3333 0.1818; neighbours 4 O at 1.72–1.76 Å
O ×12 at 0.0125 0.5063 0.6592; neighbours 1 Al at 1.76 Å, 1 Gd at 2.26 Å, 4 Ba at 2.90–3.42 Å
O ×12 at 0.3228 0.1614 0.5494; neighbours 1 Zr at 2.08 Å, 1 Gd at 2.25 Å, 4 Ba at 2.76–3.00 Å
O ×2 at 0.6667 0.3333 0.2500; neighbours 2 Al at 1.72 Å, 3 Ba at 3.45 Å
Volume 389.6 Å³ per formula unit, formation energy -3.449 eV/atom
Same arrangement of atoms: Ba5Y2Al2ZrO13, Ba5Tm2Al2ZrO13, Ba5Ho2Al2ZrO13, Ba5Lu2Al2ZrO13